Relaxed crystal structures (calculated, ±0.05 eV per atom)

BaZn2N2
Space group I4/mcm (No. 140), 20 atoms in the conventional cell
Cell: a = 6.621 Å, c = 7.816 Å
Ba ×4 at 0.0000 0.0000 0.2500; neighbours 8 N at 3.15 Å
Zn ×8 at 0.8678 0.3678 0.5000; neighbours 3 N at 1.89–1.98 Å, 1 Zn at 2.48 Å
N ×8 at 0.8344 0.3344 0.0000; neighbours 3 Zn at 1.89–1.98 Å, 4 Ba at 3.15 Å
Volume 85.7 Å³ per formula unit, formation energy -1.35 eV per formula unit

CH6I3NSi
Space group P1 (No. 1), 48 atoms in the conventional cell
Cell: a = 8.460 Å, b = 8.470 Å, c = 12.016 Å, α = 91.00 °, β = 90.99 °, γ = 90.38 °
Si ×1 at 0.0148 0.9483 0.0377; neighbours 3 I at 2.64 Å
Si ×1 at 0.4523 0.5179 0.5376; neighbours 3 I at 2.64 Å
Si ×1 at 0.9511 0.0136 0.5377; neighbours 3 I at 2.64 Å
Si ×1 at 0.5191 0.4492 0.0374; neighbours 3 I at 2.64 Å
H ×1 at 0.8942 0.6315 0.7831; neighbours 1 C at 1.09 Å
H ×1 at 0.8901 0.4614 0.6934; neighbours 1 C at 1.09 Å
H ×1 at 0.1157 0.5184 0.8818; neighbours 1 N at 1.03 Å
H ×1 at 0.1104 0.3590 0.7998; neighbours 1 N at 1.02 Å
H ×1 at 0.9618 0.3961 0.8831; neighbours 1 N at 1.03 Å
H ×1 at 0.3378 0.0200 0.7414; neighbours 1 C at 1.09 Å
H ×1 at 0.5128 0.0070 0.6611; neighbours 1 C at 1.09 Å
H ×1 at 0.4993 0.9823 0.9061; neighbours 1 N at 1.02 Å
H ×1 at 0.6619 0.9718 0.8318; neighbours 1 N at 1.03 Å
H ×1 at 0.5239 0.8328 0.8176; neighbours 1 N at 1.03 Å
H ×1 at 0.5941 0.0530 0.1935; neighbours 1 C at 1.09 Å
H ×1 at 0.4582 0.8907 0.1935; neighbours 1 C at 1.09 Å
H ×1 at 0.5239 0.1115 0.3834; neighbours 1 N at 1.03 Å
H ×1 at 0.3983 0.9603 0.3845; neighbours 1 N at 1.03 Å
H ×1 at 0.3629 0.1111 0.3030; neighbours 1 N at 1.02 Å
H ×1 at 0.0051 0.5027 0.1603; neighbours 1 C at 1.09 Å
H ×1 at 0.0206 0.3337 0.2463; neighbours 1 C at 1.09 Å
H ×1 at 0.9729 0.6628 0.3265; neighbours 1 N at 1.03 Å
H ×1 at 0.9857 0.5057 0.4060; neighbours 1 N at 1.02 Å
H ×1 at 0.8341 0.5237 0.3182; neighbours 1 N at 1.03 Å
H ×1 at 0.6302 0.8893 0.2815; neighbours 1 C at 1.09 Å
H ×1 at 0.4878 0.1686 0.7563; neighbours 1 C at 1.09 Å
H ×1 at 0.0555 0.5935 0.6932; neighbours 1 C at 1.09 Å
H ×1 at 0.1690 0.4845 0.2546; neighbours 1 C at 1.09 Å
C ×1 at 0.0441 0.4595 0.2407; neighbours 3 H at 1.09 Å, 1 N at 1.49 Å
C ×1 at 0.4640 0.0440 0.7403; neighbours 3 H at 1.09 Å, 1 N at 1.49 Å
C ×1 at 0.5401 0.9625 0.2436; neighbours 3 H at 1.09 Å, 1 N at 1.49 Å
C ×1 at 0.9647 0.5406 0.7436; neighbours 3 H at 1.09 Å, 1 N at 1.49 Å
I ×1 at 0.0277 0.9678 0.2572; neighbours 1 Si at 2.64 Å
I ×1 at 0.4741 0.5280 0.7569; neighbours 1 Si at 2.64 Å
I ×1 at 0.9696 0.0253 0.7571; neighbours 1 Si at 2.64 Å
I ×1 at 0.5290 0.4704 0.2568; neighbours 1 Si at 2.64 Å
I ×1 at 0.7798 0.7426 0.0235; neighbours 1 Si at 2.64 Å
I ×1 at 0.2337 0.2924 0.5230; neighbours 1 Si at 2.65 Å
I ×1 at 0.2462 0.7422 0.0116; neighbours 1 Si at 2.65 Å
I ×1 at 0.7461 0.2458 0.5113; neighbours 1 Si at 2.65 Å
I ×1 at 0.2934 0.2308 0.0221; neighbours 1 Si at 2.65 Å
I ×1 at 0.7444 0.7796 0.5225; neighbours 1 Si at 2.64 Å
I ×1 at 0.7562 0.2503 0.0133; neighbours 1 Si at 2.64 Å
I ×1 at 0.2526 0.7545 0.5138; neighbours 1 Si at 2.64 Å
N ×1 at 0.9535 0.5431 0.3285; neighbours 3 H at 1.02 Å, 1 C at 1.49 Å
N ×1 at 0.5422 0.9519 0.8296; neighbours 3 H at 1.02 Å, 1 C at 1.49 Å
N ×1 at 0.4507 0.0415 0.3341; neighbours 3 H at 1.02 Å, 1 C at 1.49 Å
N ×1 at 0.0433 0.4477 0.8324; neighbours 3 H at 1.02 Å, 1 C at 1.49 Å
Volume 215.2 Å³ per formula unit, formation energy -3.35 eV per formula unit

NbSe2Br2
Space group P-1 (No. 2), 10 atoms in the conventional cell
Cell: a = 6.630 Å, b = 6.692 Å, c = 7.340 Å, α = 67.63 °, β = 68.00 °, γ = 60.38 °
Nb ×2 at 0.8746 0.2530 0.9994; neighbours 4 Se at 2.60–2.62 Å, 4 Br at 2.74–2.76 Å
Se ×2 at 0.7413 0.0386 0.8653; neighbours 1 Se at 2.28 Å, 2 Nb at 2.60 Å
Se ×2 at 0.0789 0.0923 0.6714; neighbours 1 Se at 2.28 Å, 2 Nb at 2.62 Å
Br ×2 at 0.5828 0.6502 0.7696; neighbours 2 Nb at 2.75 Å
Br ×2 at 0.8290 0.5207 0.2299; neighbours 2 Nb at 2.74 Å
Volume 127.3 Å³ per formula unit, formation energy -4.45 eV per formula unit